## Relaxed crystal structures (calculated, from a machine-learned potential, ±5 kJ/mol per atom)

CaSnO2
Space group C2/m (No. 12), 32 atoms in the conventional cell
Cell: a = 16.539 Å, b = 3.196 Å, c = 9.474 Å, β = 99.37 °
Ca ×4 at 0.7100 0.0000 0.3010; neighbours 7 O at 2.34–2.94 Å
Ca ×4 at 0.3364 0.0000 0.0646; neighbours 5 O at 2.28–2.36 Å
Sn ×4 at 0.5934 0.5000 0.5624; neighbours 4 O at 2.11–2.19 Å
Sn ×4 at 0.5343 0.5000 0.1607; neighbours 2 O at 2.05–2.09 Å
O ×4 at 0.3850 0.5000 0.6506; neighbours 2 Sn at 2.05–2.11 Å, 2 Ca at 2.34 Å
O ×4 at 0.5845 0.5000 0.7903; neighbours 2 Sn at 2.09–2.19 Å, 2 Ca at 2.36 Å
O ×4 at 0.6792 0.0000 0.5975; neighbours 2 Sn at 2.13 Å, 3 Ca at 2.50–2.94 Å
O ×4 at 0.7054 0.5000 0.1110; neighbours 5 Ca at 2.28–2.40 Å
Volume 61.8 Å³ per formula unit, formation energy -852 kJ/mol

CoH7C3NO6
Space group P6_3 (No. 173), 108 atoms in the conventional cell
Cell: a = 12.504 Å, c = 8.251 Å
Co ×6 at 0.3354 0.3312 0.0865; neighbours 6 O at 2.09–2.10 Å
H ×6 at 0.2717 0.1431 0.8173; neighbours 1 C at 1.09 Å
H ×6 at 0.5088 0.4512 0.7993; neighbours 1 C at 1.09 Å
H ×6 at 0.1783 0.3919 0.8725; neighbours 1 C at 1.09 Å
H ×6 at 0.5782 0.3065 0.0017; neighbours 1 N at 1.03 Å
H ×2 at 0.6667 0.3333 0.1640; neighbours 1 N at 1.01 Å
H ×6 at 0.3583 0.6035 0.9997; neighbours 1 N at 1.04 Å
H ×2 at 0.3333 0.6667 0.1620; neighbours 1 N at 1.01 Å
H ×6 at 0.0270 0.0886 0.6738; neighbours 1 N at 1.04 Å
H ×2 at 0.0000 0.0000 0.5117; neighbours 1 N at 1.01 Å
C ×6 at 0.3719 0.1847 0.8289; neighbours 1 H at 1.09 Å, 2 O at 1.25 Å
C ×6 at 0.4725 0.5134 0.8215; neighbours 1 H at 1.09 Å, 2 O at 1.25 Å
C ×6 at 0.1423 0.2932 0.8526; neighbours 1 H at 1.09 Å, 2 O at 1.25 Å
N ×2 at 0.6667 0.3333 0.0411; neighbours 4 H at 1.01–1.03 Å
N ×2 at 0.3333 0.6667 0.0390; neighbours 4 H at 1.01–1.04 Å
N ×2 at 0.0000 0.0000 0.6346; neighbours 4 H at 1.01–1.04 Å
O ×6 at 0.4237 0.2617 0.9418; neighbours 1 C at 1.26 Å, 1 Co at 2.09 Å
O ×6 at 0.4282 0.1540 0.7308; neighbours 1 C at 1.25 Å, 1 Co at 2.10 Å
O ×6 at 0.4007 0.4897 0.9407; neighbours 1 C at 1.26 Å, 1 Co at 2.10 Å
O ×6 at 0.5048 0.6037 0.7288; neighbours 1 C at 1.25 Å, 1 Co at 2.10 Å
O ×6 at 0.1741 0.2358 0.9473; neighbours 1 C at 1.25 Å, 1 Co at 2.10 Å
O ×6 at 0.0707 0.2443 0.7336; neighbours 1 C at 1.26 Å, 1 Co at 2.10 Å
Volume 186.2 Å³ per formula unit, formation energy -1589 kJ/mol

ZrMo
Space group Cmmm (No. 65), 4 atoms in the conventional cell
Cell: a = 3.329 Å, b = 4.898 Å, c = 4.487 Å
Zr ×2 at 0.5000 0.0000 0.0000; neighbours 8 Mo at 2.79–3.32 Å, 6 Zr at 2.96–3.33 Å
Mo ×2 at 0.0000 0.0000 0.5000; neighbours 8 Zr at 2.79–3.32 Å, 6 Mo at 2.96–3.33 Å
Volume 36.6 Å³ per formula unit, formation energy 26 kJ/mol

PbAl2Si2O8
Space group C2/m (No. 12), 52 atoms in the conventional cell
Cell: a = 8.514 Å, b = 12.953 Å, c = 7.125 Å, β = 115.42 °
Al ×8 at 0.0068 0.1762 0.7298; neighbours 4 O at 1.72–1.76 Å
Si ×8 at 0.1901 0.6151 0.8425; neighbours 4 O at 1.60–1.64 Å
Pb ×4 at 0.7534 0.5000 0.6483; neighbours 7 O at 2.51–3.03 Å
O ×8 at 0.3180 0.6300 0.7328; neighbours 1 Si at 1.60 Å, 1 Al at 1.72 Å, 1 Pb at 3.03 Å
O ×4 at 0.1017 0.5000 0.7856; neighbours 2 Si at 1.64 Å, 1 Pb at 2.69 Å
O ×4 at 0.0000 0.1212 0.5000; neighbours 2 Al at 1.76 Å, 2 Pb at 2.51 Å
O ×8 at 0.0275 0.3082 0.7584; neighbours 1 Si at 1.60 Å, 1 Al at 1.72 Å
O ×8 at 0.7006 0.6173 0.9054; neighbours 1 Si at 1.63 Å, 1 Al at 1.76 Å, 1 Pb at 2.56 Å
Volume 177.4 Å³ per formula unit, formation energy -3763 kJ/mol

Li3CoO2F
Space group Pnnm (No. 58), 28 atoms in the conventional cell
Cell: a = 8.255 Å, b = 9.538 Å, c = 3.579 Å
Li ×4 at 0.0954 0.3328 0.5000; neighbours 1 F at 1.83 Å, 3 O at 1.91–2.03 Å
Li ×4 at 0.1566 0.1720 0.0000; neighbours 1 F at 1.82 Å, 3 O at 1.93–2.01 Å
Li ×4 at 0.1102 0.5859 0.0000; neighbours 2 F at 1.88 Å, 3 O at 1.97–2.48 Å
Co ×4 at 0.3680 0.4141 0.0000; neighbours 3 O at 1.82–1.99 Å
O ×4 at 0.0923 0.1202 0.5000; neighbours 2 Co at 1.88–1.99 Å, 4 Li at 1.93–2.48 Å
O ×4 at 0.1503 0.3825 0.0000; neighbours 1 Co at 1.82 Å, 5 Li at 1.91–2.17 Å
F ×4 at 0.1246 0.6462 0.5000; neighbours 4 Li at 1.82–1.88 Å
Volume 70.4 Å³ per formula unit, formation energy -1407 kJ/mol

Ca2SnNb2O8
Space group C2/c (No. 15), 52 atoms in the conventional cell
Cell: a = 19.365 Å, b = 6.953 Å, c = 5.368 Å, β = 94.00 °
Ca ×8 at 0.7900 0.3514 0.2641; neighbours 7 O at 2.26–3.10 Å
Nb ×8 at 0.6244 0.3617 0.2407; neighbours 6 O at 1.79–2.32 Å
Sn ×4 at 0.5000 0.8130 0.2500; neighbours 4 O at 2.17–2.39 Å
O ×8 at 0.5751 0.3953 0.9025; neighbours 2 Nb at 2.00–2.15 Å, 1 Sn at 2.17 Å
O ×8 at 0.5732 0.1994 0.4089; neighbours 1 Nb at 1.79 Å, 1 Sn at 2.39 Å, 1 Ca at 3.10 Å
O ×8 at 0.6925 0.4344 0.5187; neighbours 2 Nb at 1.99–2.32 Å, 3 Ca at 2.32–2.68 Å
O ×8 at 0.6880 0.8297 0.6429; neighbours 1 Nb at 1.91 Å, 3 Ca at 2.26–2.39 Å
Volume 180.3 Å³ per formula unit, formation energy -3524 kJ/mol


## Relaxed crystal structure (±3 kJ/mol per atom)

### Rb2NdCl5
Space group Pnma (No. 62), 32 atoms in the conventional cell
Cell: a = 12.930 Å, b = 8.840 Å, c = 8.070 Å
Rb ×8 at 0.6707 0.9938 0.5581
Nd ×4 at 0.9949 0.2500 0.5721
Cl ×4 at 0.7008 0.2500 0.8442
Cl ×4 at 0.8208 0.2500 0.3801
Cl ×4 at 0.9904 0.2500 0.9138
Cl ×8 at 0.9275 0.5430 0.6655
Volume 230.6 Å³ per formula unit, formation energy -1956 kJ/mol